# Relaxed crystal structures (computed, machine-learned potential, ±0.03 eV/atom)

### Y2MoO6
Space group C2/c (No. 15), 72 atoms in the conventional cell
Cell: a = 16.291 Å, b = 10.977 Å, c = 5.331 Å, β = 108.38 °
Y ×4 at 0.0000 0.6071 0.7500
Y ×4 at 0.0000 0.1356 0.7500
Y ×8 at 0.8315 0.6162 0.1210
Mo ×8 at 0.6539 0.3584 0.9399
O ×8 at 0.0918 0.5185 0.5779
O ×8 at 0.0726 0.2642 0.5816
O ×8 at 0.1061 0.2199 0.1312
O ×8 at 0.7350 0.4486 0.8662
O ×8 at 0.5795 0.4681 0.9873
O ×8 at 0.7285 0.7045 0.7421
Volume 113.1 Å³ per formula unit, formation energy -3.216 eV/atom

### Y2Mo4O15
Space group P2_1/c (No. 14), 42 atoms in the conventional cell
Cell: a = 6.763 Å, b = 9.581 Å, c = 10.514 Å, β = 105.56 °
Y ×4 at 0.2870 0.5223 0.2239
Mo ×4 at 0.5820 0.7438 0.0115
Mo ×4 at 0.1194 0.9027 0.1560
O ×4 at 0.4804 0.6265 0.1047
O ×4 at 0.7221 0.8464 0.4192
O ×4 at 0.3797 0.6679 0.4004
O ×4 at 0.7481 0.8659 0.1171
O ×4 at 0.3789 0.9405 0.1813
O ×4 at 0.1086 0.7214 0.1455
O ×4 at 0.0570 0.9702 0.2947
O ×2 at 0.0000 0.5000 0.5000
Volume 328.2 Å³ per formula unit, formation energy -2.517 eV/atom

### Y6MoO12
Space group P-1 (No. 2), 19 atoms in the conventional cell
Cell: a = 5.866 Å, b = 6.104 Å, c = 9.079 Å, α = 93.25 °, β = 102.98 °, γ = 112.41 °
Y ×2 at 0.2411 0.5555 0.8901
Y ×2 at 0.0048 0.2452 0.4235
Y ×2 at 0.3562 0.9244 0.3113
Mo ×1 at 0.0000 0.0000 0.0000
O ×2 at 0.1375 0.7555 0.0589
O ×2 at 0.3190 0.2403 0.9789
O ×2 at 0.0999 0.1226 0.2070
O ×2 at 0.2943 0.0898 0.5196
O ×2 at 0.6587 0.1875 0.2519
O ×2 at 0.0487 0.6037 0.3548
Volume 289.2 Å³ per formula unit, formation energy -3.443 eV/atom

### Y2Mo6O21
Space group P1 (No. 1), 58 atoms in the conventional cell
Cell: a = 7.211 Å, b = 7.239 Å, c = 17.893 Å, α = 90.68 °, β = 90.78 °, γ = 118.31 °
Y ×1 at 0.8059 0.6714 0.6604
Y ×1 at 0.1910 0.3371 0.3381
Y ×1 at 0.6228 0.2714 0.8107
Y ×1 at 0.3743 0.7243 0.1802
Mo ×1 at 0.1244 0.2952 0.8408
Mo ×1 at 0.5306 0.0487 0.5209
Mo ×1 at 0.8625 0.6889 0.1911
Mo ×1 at 0.1613 0.8275 0.8374
Mo ×1 at 0.4874 0.5322 0.4936
Mo ×1 at 0.8382 0.1796 0.1576
Mo ×1 at 0.3080 0.6303 0.6742
Mo ×1 at 0.6512 0.2851 0.3385
Mo ×1 at 0.9812 0.9603 0.0060
Mo ×1 at 0.6477 0.7863 0.8366
Mo ×1 at 0.0119 0.5565 0.4959
Mo ×1 at 0.3451 0.2072 0.1600
O ×1 at 0.0757 0.9695 0.6363
O ×1 at 0.2678 0.6075 0.2821
O ×1 at 0.7583 0.4103 0.9193
O ×1 at 0.7382 0.3946 0.7105
O ×1 at 0.9455 0.0152 0.3497
O ×1 at 0.2359 0.5945 0.0714
O ×1 at 0.2068 0.4032 0.7251
O ×1 at 0.5458 0.0808 0.4000
O ×1 at 0.8825 0.7580 0.0661
O ×1 at 0.8757 0.7584 0.7978
O ×1 at 0.2121 0.4305 0.4689
O ×1 at 0.5333 0.0862 0.1573
O ×1 at 0.7989 0.2227 0.5260
O ×1 at 0.1370 0.8831 0.1912
O ×1 at 0.4608 0.5192 0.8471
O ×1 at 0.4272 0.2237 0.5222
O ×1 at 0.7454 0.8766 0.1849
O ×1 at 0.0967 0.5316 0.8456
O ×1 at 0.5737 0.7572 0.7228
O ×1 at 0.9095 0.4503 0.4006
O ×1 at 0.2422 0.1339 0.0681
O ×1 at 0.1966 0.7653 0.7247
O ×1 at 0.5384 0.4493 0.4006
O ×1 at 0.8754 0.1269 0.0651
O ×1 at 0.7962 0.5987 0.5239
O ×1 at 0.1237 0.2447 0.1975
O ×1 at 0.4651 0.9115 0.8400
O ×1 at 0.1034 0.5495 0.5940
O ×1 at 0.4232 0.2328 0.2778
O ×1 at 0.7570 0.8587 0.9290
O ×1 at 0.2560 0.1223 0.8124
O ×1 at 0.5721 0.7970 0.4788
O ×1 at 0.9058 0.4674 0.1552
O ×1 at 0.8610 0.1173 0.8114
O ×1 at 0.2112 0.8045 0.4781
O ×1 at 0.5386 0.4761 0.1549
O ×1 at 0.4724 0.5523 0.5971
O ×1 at 0.7931 0.2151 0.2739
O ×1 at 0.1180 0.8602 0.9315
O ×1 at 0.4669 0.9198 0.6056
O ×1 at 0.7997 0.5931 0.2791
O ×1 at 0.1138 0.2284 0.9343
Volume 411.0 Å³ per formula unit, formation energy -2.009 eV/atom

### Y2Mo3O12
Space group Pbcn (No. 60), 68 atoms in the conventional cell
Cell: a = 13.837 Å, b = 9.987 Å, c = 10.085 Å
Y ×8 at 0.8807 0.7488 0.5342
Mo ×8 at 0.1436 0.8954 0.6185
Mo ×4 at 0.0000 0.4740 0.7500
O ×8 at 0.9691 0.8254 0.9220
O ×8 at 0.8310 0.8630 0.7136
O ×8 at 0.9410 0.3729 0.8678
O ×8 at 0.9143 0.5765 0.6704
O ×8 at 0.3598 0.5696 0.5922
O ×8 at 0.2665 0.6767 0.0174
Volume 348.4 Å³ per formula unit, formation energy -2.629 eV/atom

### Y2Mo3O12
Space group P-42_1m (No. 113), 34 atoms in the conventional cell
Cell: a = 7.324 Å, c = 10.536 Å
Y ×4 at 0.6848 0.1848 0.2614
Mo ×2 at 0.5000 0.5000 0.0000
Mo ×4 at 0.7063 0.2063 0.6445
O ×8 at 0.3078 0.4623 0.9034
O ×8 at 0.9944 0.2246 0.2957
O ×4 at 0.6937 0.1937 0.4789
O ×4 at 0.8739 0.3739 0.6901
Volume 282.6 Å³ per formula unit, formation energy -2.644 eV/atom
Same arrangement of atoms: Pr2Mo3O12, Ho2Mo3O12

# Crystal structures of LiYMo2O8 (±7 meV/atom)

a) P-1, 152.6 Å³ per formula unit, relative energy 0 meV/atom; a = 5.145 Å, b = 6.648 Å, c = 10.226 Å, α = 71.1 °, β = 82.6 °, γ = 67.2 °
   Li: 5 O at 1.92–2.22 Å
   Y: 8 O at 2.30–2.39 Å
   Mo: 4 to 5 O at 1.70–2.50 Å
   O: 1 to 2 Mo at 1.70–2.50 Å, 0 to 1 Li at 1.92–2.22 Å, 0 to 2 Y at 2.30–2.39 Å

b) I-4, 143.6 Å³ per formula unit, relative energy 1 meV/atom; a = 5.108 Å, c = 11.007 Å
   Li: 8 O at 2.37–2.40 Å
   Y: 8 O at 2.34–2.36 Å
   Mo: 4 O at 1.77 Å
   O: 1 Mo at 1.77 Å, 1 Y at 2.34–2.36 Å, 1 Li at 2.37–2.40 Å

c) P-1, 149.2 Å³ per formula unit, relative energy 8 meV/atom; a = 5.144 Å, b = 6.658 Å, c = 9.925 Å, α = 72.6 °, β = 78.6 °, γ = 67.5 °
   Li: 4 O at 2.01–2.20 Å
   Y: 8 O at 2.27–2.42 Å
   Mo: 4 to 5 O at 1.72–2.43 Å
   O: 1 to 2 Mo at 1.72–2.43 Å, 0 to 2 Y at 2.27–2.42 Å, 0 to 2 Li at 2.01–2.20 Å